Relaxed crystal structures (calculated, machine-learned potential, ±5 kJ/mol per atom)

### Cs2FeHF5
Space group Cmcm (No. 63), 36 atoms in the conventional cell
Cell: a = 9.444 Å, b = 8.142 Å, c = 9.054 Å
Cs ×8; neighbours 10 F at 2.99–3.21 Å
Fe ×4; neighbours 1 H at 1.59 Å, 5 F at 1.87–1.89 Å
H ×4; neighbours 1 Fe at 1.59 Å
F ×8; neighbours 1 Fe at 1.89 Å, 4 Cs at 2.99–3.21 Å
F ×4; neighbours 1 Fe at 1.87 Å, 4 Cs at 3.10 Å
F ×8; neighbours 1 Fe at 1.88 Å, 4 Cs at 3.15–3.20 Å
Volume 174.0 Å³ per formula unit, formation energy −1992 kJ/mol

### CdMnF5
Space group C2/c (No. 15), 28 atoms in the conventional cell
Cell: a = 8.910 Å, b = 6.253 Å, c = 7.825 Å, β = 116.68 °
Mn ×4; neighbours 6 F at 1.83–2.06 Å
Cd ×4; neighbours 7 F at 2.17–2.51 Å
F ×8; neighbours 1 Mn at 1.88 Å, 2 Cd at 2.24–2.51 Å
F ×4; neighbours 2 Mn at 2.06 Å, 1 Cd at 2.23 Å
F ×8; neighbours 1 Mn at 1.83 Å, 1 Cd at 2.17 Å
Volume 97.4 Å³ per formula unit, formation energy −1750 kJ/mol

### Co2GaN3
Space group C2/c (No. 15), 48 atoms in the conventional cell
Cell: a = 5.266 Å, b = 8.621 Å, c = 11.342 Å, β = 102.88 °
Ga ×8; neighbours 4 N at 1.84–2.18 Å
Co ×8; neighbours 5 N at 1.90–2.01 Å
Co ×8; neighbours 4 N at 1.85–1.96 Å, 1 Co at 2.34 Å
N ×4; neighbours 2 Ga at 1.88 Å, 2 Co at 1.95 Å
N ×8; neighbours 3 Co at 1.85–1.94 Å, 1 Ga at 1.98 Å
N ×8; neighbours 4 Co at 1.90–2.01 Å, 1 Ga at 2.18 Å
N ×4; neighbours 2 Ga at 1.84 Å, 2 Co at 1.97 Å
Volume 62.7 Å³ per formula unit, formation energy 273 kJ/mol

### LiFe2B2O6
Space group P1 (No. 1), 44 atoms in the conventional cell
Cell: a = 5.182 Å, b = 8.902 Å, c = 11.067 Å, α = 113.33 °, β = 102.41 °, γ = 90.18 °
Li ×1; neighbours 4 O at 1.91–2.12 Å
Li ×1; neighbours 4 O at 1.91–2.00 Å
Li ×1; neighbours 4 O at 1.91–2.02 Å
Li ×1; neighbours 4 O at 1.91–2.08 Å
Fe ×1; neighbours 5 O at 1.88–2.02 Å
Fe ×1; neighbours 5 O at 1.86–2.08 Å
Fe ×1; neighbours 5 O at 1.96–2.19 Å
Fe ×1; neighbours 5 O at 1.94–2.15 Å
Fe ×1; neighbours 5 O at 1.84–2.10 Å
Fe ×1; neighbours 5 O at 1.87–2.02 Å
Fe ×1; neighbours 5 O at 1.93–2.21 Å
Fe ×1; neighbours 5 O at 1.95–2.19 Å
B ×1; neighbours 3 O at 1.35–1.39 Å
B ×1; neighbours 3 O at 1.34–1.40 Å
B ×1; neighbours 3 O at 1.36–1.39 Å
B ×1; neighbours 3 O at 1.37 Å
B ×1; neighbours 3 O at 1.37–1.40 Å
B ×1; neighbours 3 O at 1.34–1.40 Å
B ×1; neighbours 3 O at 1.34–1.41 Å
B ×1; neighbours 3 O at 1.37 Å
O ×1; neighbours 1 B at 1.38 Å, 2 Fe at 1.91–2.08 Å
O ×1; neighbours 1 B at 1.41 Å, 1 Li at 1.99 Å, 2 Fe at 2.02–2.04 Å
O ×1; neighbours 1 B at 1.37 Å, 1 Fe at 1.86 Å, 1 Li at 1.91 Å
O ×1; neighbours 1 B at 1.35 Å, 1 Fe at 1.94 Å, 1 Li at 1.99 Å
O ×1; neighbours 1 B at 1.37 Å, 2 Fe at 1.92–2.08 Å
O ×1; neighbours 1 B at 1.40 Å, 1 Li at 1.94 Å, 2 Fe at 1.95–2.19 Å
O ×1; neighbours 1 B at 1.37 Å, 1 Fe at 1.88 Å, 1 Li at 1.91 Å
O ×1; neighbours 1 B at 1.39 Å, 2 Fe at 1.99–2.06 Å
O ×1; neighbours 1 B at 1.40 Å, 1 Li at 1.95 Å, 2 Fe at 1.95–2.13 Å
O ×1; neighbours 1 B at 1.40 Å, 2 Fe at 1.99–2.15 Å, 1 Li at 2.12 Å
O ×1; neighbours 1 B at 1.37 Å, 2 Li at 1.91–2.02 Å, 1 Fe at 1.96 Å
O ×1; neighbours 1 B at 1.38 Å, 2 Fe at 1.94–2.02 Å
O ×1; neighbours 1 B at 1.38 Å, 1 Li at 1.97 Å, 2 Fe at 2.09–2.13 Å
O ×1; neighbours 1 B at 1.39 Å, 1 Li at 2.08 Å, 2 Fe at 2.09–2.10 Å
O ×1; neighbours 1 B at 1.38 Å, 2 Fe at 2.02–2.04 Å
O ×1; neighbours 1 B at 1.38 Å, 2 Fe at 1.95–2.16 Å
O ×1; neighbours 1 B at 1.34 Å, 1 Fe at 1.95 Å, 1 Li at 1.99 Å
O ×1; neighbours 1 B at 1.38 Å, 2 Fe at 2.01–2.06 Å
O ×1; neighbours 1 B at 1.37 Å, 2 Fe at 1.98–2.02 Å
O ×1; neighbours 1 B at 1.34 Å, 1 Fe at 1.84 Å
O ×1; neighbours 1 B at 1.36 Å, 1 Fe at 1.87 Å, 1 Li at 1.91 Å
O ×1; neighbours 1 B at 1.34 Å, 1 Fe at 1.93 Å, 1 Li at 2.00 Å
O ×1; neighbours 1 B at 1.39 Å, 2 Fe at 1.95–2.19 Å, 1 Li at 1.96 Å
O ×1; neighbours 1 B at 1.38 Å, 1 Li at 1.98 Å, 2 Fe at 2.05–2.21 Å
Volume 113.9 Å³ per formula unit, formation energy −2317 kJ/mol

### Mg14LaAl
Space group Amm2 (No. 38), 32 atoms in the conventional cell
Cell: a = 10.298 Å, b = 6.374 Å, c = 11.475 Å
La ×2; neighbours 2 Al at 3.20 Å, 14 Mg at 3.23–4.32 Å
Mg ×2; neighbours 12 Mg at 3.15–3.33 Å
Mg ×2; neighbours 12 Mg at 3.13–3.29 Å
Mg ×4; neighbours 1 Al at 3.02 Å, 8 Mg at 3.10–3.28 Å, 2 La at 3.27–3.29 Å
Mg ×4; neighbours 12 Mg at 3.10–3.34 Å
Mg ×8; neighbours 10 Mg at 3.15–3.35 Å, 1 Al at 3.19 Å, 1 La at 3.27 Å
Mg ×4; neighbours 1 Al at 3.08 Å, 11 Mg at 3.13–3.35 Å, 2 La at 4.32 Å
Mg ×4; neighbours 11 Mg at 3.10–3.34 Å, 1 La at 3.23 Å
Al ×2; neighbours 8 Mg at 3.02–3.19 Å, 2 La at 3.20 Å
Volume 376.6 Å³ per formula unit, formation energy −19 kJ/mol

### Nb2O3F2
Space group P-1 (No. 2), 14 atoms in the conventional cell
Cell: a = 5.092 Å, b = 5.683 Å, c = 6.759 Å, α = 105.85 °, β = 108.98 °, γ = 90.72 °
Nb ×2; neighbours 4 O at 1.80–2.12 Å, 2 F at 2.08 Å, 1 Nb at 2.71 Å
Nb ×2; neighbours 4 O at 1.90–2.05 Å, 2 F at 2.09 Å, 1 Nb at 2.64 Å
O ×2; neighbours 3 Nb at 1.90–2.11 Å
O ×2; neighbours 3 Nb at 2.00–2.12 Å
O ×2; neighbours 2 Nb at 1.80–2.05 Å
F ×2; neighbours 2 Nb at 2.08 Å
F ×2; neighbours 2 Nb at 2.09 Å
Volume 88.4 Å³ per formula unit, formation energy −1939 kJ/mol

### Dy2IrNi
Space group Fm-3m (No. 225), 16 atoms in the conventional cell
Cell: a = 6.750 Å
Dy ×8; neighbours 4 Ir at 2.92 Å, 4 Ni at 2.92 Å, 18 Dy at 3.37–4.77 Å
Ni ×4; neighbours 8 Dy at 2.92 Å
Ir ×4; neighbours 8 Dy at 2.92 Å
Volume 76.9 Å³ per formula unit, formation energy −246 kJ/mol

### MoH9S2Cl4O4
Space group P2_1/c (No. 14), 80 atoms in the conventional cell
Cell: a = 7.168 Å, b = 22.034 Å, c = 6.708 Å, β = 94.98 °
Mo ×4; neighbours 4 Cl at 2.40–2.55 Å, 4 S at 2.41–2.43 Å, 1 Mo at 2.82 Å
H ×4; neighbours 1 O at 0.97 Å
H ×4; neighbours 1 O at 0.97 Å
H ×4; neighbours 1 O at 0.97 Å
H ×4; neighbours 1 O at 0.97 Å
H ×4; neighbours 1 O at 1.00 Å
H ×4; neighbours 1 O at 1.03 Å
H ×4; neighbours 1 O at 0.97 Å
H ×4; neighbours 1 O at 0.97 Å
H ×4; neighbours 1 O at 1.03 Å
S ×4; neighbours 1 S at 1.97 Å, 2 Mo at 2.41–2.43 Å
S ×4; neighbours 1 S at 1.97 Å, 2 Mo at 2.43 Å
Cl ×4; neighbours 1 Mo at 2.51 Å
Cl ×4; neighbours 1 Mo at 2.42 Å
Cl ×4; neighbours 1 Mo at 2.55 Å
Cl ×4; neighbours 1 Mo at 2.40 Å
O ×4; neighbours 2 H at 0.97 Å
O ×4; neighbours 2 H at 0.97 Å
O ×4; neighbours 3 H at 1.00–1.03 Å
O ×4; neighbours 2 H at 0.97 Å
Volume 263.9 Å³ per formula unit, formation energy −1927 kJ/mol

CsMgMnHP3O10 polymorphs (±7 meV/atom)

1) P1, 268.1 Å³ per formula unit, relative energy 20 meV/atom; a = 6.307 Å, b = 6.440 Å, c = 7.442 Å, α = 68.9 °, β = 89.8 °, γ = 73.1 °
   Cs: 10 O at 3.03–3.68 Å, 1 H at 3.20 Å
   Mg: 4 O at 1.96–2.02 Å
   Mn: 5 O at 2.04–2.15 Å
   P: 4 O at 1.48–1.63 Å
   H: 1 Cs at 3.20 Å
   O: 1 to 2 P at 1.48–1.63 Å, 0 to 1 Mn at 2.04–2.15 Å, 0 to 2 Cs at 3.03–3.68 Å, 0 to 1 Mg at 1.96–2.02 Å

2) P1, 271.2 Å³ per formula unit, relative energy 0 meV/atom; a = 6.557 Å, b = 6.983 Å, c = 7.039 Å, α = 63.8 °, β = 71.2 °, γ = 88.4 °
   Cs: 10 O at 2.99–3.88 Å
   Mg: 3 O at 1.93–1.96 Å
   Mn: 4 O at 2.05–2.29 Å
   P: 4 O at 1.49–1.65 Å
   H: 1 O at 0.99 Å
   O: 1 to 2 P at 1.49–1.65 Å, 0 to 1 Mn at 2.05–2.29 Å, 0 to 2 Cs at 2.99–3.88 Å, 0 to 1 Mg at 1.93–1.96 Å, 0 to 1 H at 0.99 Å

CsH5P2O8 polymorphs (±2 kcal/mol)

1) P2_1/c, 194.6 Å³ per formula unit, relative energy 0.0 kcal/mol; a = 10.693 Å, b = 7.703 Å, c = 9.513 Å, β = 96.5 °
   Cs: 13 O at 3.12–3.99 Å
   P: 4 O at 1.49–1.57 Å
   H: 1 O at 1.00–1.05 Å
   O: 1 P at 1.49–1.57 Å, 1 to 2 Cs at 3.12–3.99 Å, 0 to 1 H at 1.00–1.05 Å
2) P-1, 191.6 Å³ per formula unit, relative energy 5.7 kcal/mol; a = 6.790 Å, b = 7.805 Å, c = 8.026 Å, α = 74.3 °, β = 69.7 °, γ = 88.6 °
   Cs: 13 O at 3.09–4.00 Å
   P: 4 O at 1.48–1.62 Å
   H: 1 O at 0.97–1.02 Å
   O: 0 to 2 H at 0.97–1.02 Å, 0 to 2 P at 1.48–1.62 Å, 1 to 3 Cs at 3.09–4.00 Å

Relaxed crystal structure (±0.05 eV per atom)

CsH3P2O6
Space group P-1 (No. 2), 24 atoms in the conventional cell
Cell: a = 7.346 Å, b = 7.550 Å, c = 7.685 Å, α = 87.55 °, β = 65.12 °, γ = 61.30 °
Cs ×2 at 0.4654 0.1999 0.2321; neighbours 11 O at 3.11–4.02 Å
P ×2 at 0.0427 0.9211 0.3613; neighbours 3 O at 1.49–1.55 Å, 1 P at 2.18 Å
P ×2 at 0.1523 0.4787 0.8690; neighbours 3 O at 1.50–1.58 Å, 1 P at 2.18 Å
H ×2 at 0.9957 0.1637 0.1763; neighbours 1 O at 1.07 Å
H ×2 at 0.4151 0.7056 0.2456; neighbours 1 O at 1.02 Å
H ×2 at 0.1149 0.3149 0.6741; neighbours 1 O at 1.00 Å
O ×2 at 0.8384 0.9084 0.3831; neighbours 1 P at 1.49 Å, 2 Cs at 3.22 Å
O ×2 at 0.1243 0.0369 0.2041; neighbours 1 H at 1.07 Å, 1 P at 1.54 Å, 2 Cs at 3.22–3.36 Å
O ×2 at 0.2618 0.7051 0.3130; neighbours 1 H at 1.02 Å, 1 P at 1.55 Å, 2 Cs at 3.33–4.02 Å
O ×2 at 0.3634 0.2883 0.8611; neighbours 1 P at 1.50 Å, 2 Cs at 3.21–3.27 Å
O ×2 at 0.1616 0.6741 0.8669; neighbours 1 P at 1.51 Å, 1 Cs at 3.11 Å
O ×2 at 0.0988 0.4522 0.6961; neighbours 1 H at 1.00 Å, 1 P at 1.58 Å, 2 Cs at 3.34–3.48 Å
Volume 166.1 Å³ per formula unit, formation energy -22.76 eV per formula unit

Isostructural Cs2YInG6, G = Cl, Br and I, Fm-3m (No. 225) (±0.7 kcal/mol per atom)

Cs2YInCl6: a 11.198 Å; volume per formula unit 351.1 Å³; formation energy from the elements -509 kcal/mol. Cs2YInBr6: a 11.706 Å; volume per formula unit 401.0 Å³; formation energy from the elements -427 kcal/mol. Cs2YInI6: a 12.458 Å; volume per formula unit 483.4 Å³; formation energy from the elements -334 kcal/mol.

Relaxed crystal structures (±0.03 eV per atom)

Cs3In2Cl9
Space group R-3c (No. 167), 84 atoms in the conventional cell
Cell: a = 12.568 Å, c = 17.906 Å
Cs ×18 at 0.3398 0.0000 0.2500
In ×12 at 0.6667 0.3333 0.4837
Cl ×36 at 0.1640 0.6704 0.2554
Cl ×18 at 0.6667 0.1796 0.5833
Volume 408.3 Å³ per formula unit, formation energy -26.24 eV per formula unit

---

CsInCl3
Space group Fm-3m (No. 225), 40 atoms in the conventional cell
Cell: a = 10.900 Å
Cs ×8 at 0.7500 0.7500 0.2500
In ×4 at 0.0000 0.0000 0.0000
In ×4 at 0.5000 0.5000 0.5000
Cl ×24 at 0.7293 0.0000 0.0000
Volume 161.9 Å³ per formula unit, formation energy -8.59 eV per formula unit

---

Cs2KInCl6
Space group Fm-3m (No. 225), 40 atoms in the conventional cell
Cell: a = 10.806 Å
Cs ×8 at 0.2500 0.2500 0.7500
K ×4 at 0.0000 0.0000 0.5000
In ×4 at 0.5000 0.5000 0.0000
Cl ×24 at 0.7305 0.0000 0.5000
Volume 315.4 Å³ per formula unit, formation energy -19.99 eV per formula unit

---

Cs2LiInCl6
Space group Fm-3m (No. 225), 40 atoms in the conventional cell
Cell: a = 10.176 Å
Cs ×8 at 0.7500 0.2500 0.7500
Li ×4 at 0.5000 0.0000 0.5000
In ×4 at 0.0000 0.5000 0.0000
Cl ×24 at 0.7462 0.0000 0.0000
Volume 263.4 Å³ per formula unit, formation energy -19.81 eV per formula unit

---

Cs2LiInCl6
Space group R-3m (No. 166), 60 atoms in the conventional cell
Cell: a = 7.217 Å, c = 35.761 Å
Cs ×6 at 0.0000 0.0000 0.1260
Cs ×6 at 0.0000 0.0000 0.2900
Li ×6 at 0.3333 0.6667 0.2547
In ×3 at 0.6667 0.3333 0.3333
In ×3 at 0.3333 0.6667 0.1667
Cl ×18 at 0.9936 0.4968 0.2930
Cl ×18 at 0.1734 0.3467 0.2086
Volume 268.8 Å³ per formula unit, formation energy -19.87 eV per formula unit

---

Cs2InCl5O
Space group Pnma (No. 62), 36 atoms in the conventional cell
Cell: a = 14.090 Å, b = 10.810 Å, c = 7.179 Å
Cs ×8 at 0.6345 0.4846 0.7050
In ×4 at 0.8787 0.7500 0.7301
Cl ×4 at 0.7308 0.7500 0.4226
Cl ×4 at 0.7393 0.7500 0.9240
Cl ×4 at 0.0079 0.7500 0.9549
Cl ×8 at 0.8903 0.5219 0.7028
O ×4 at 0.8506 0.7500 0.4414
Volume 273.4 Å³ per formula unit, formation energy -14.69 eV per formula unit

---

Cs2RbInCl6
Space group Fm-3m (No. 225), 40 atoms in the conventional cell
Cell: a = 11.022 Å
Cs ×8 at 0.2500 0.7500 0.2500
Rb ×4 at 0.5000 0.0000 0.0000
In ×4 at 0.5000 0.5000 0.0000
Cl ×24 at 0.2260 0.0000 0.0000
Volume 334.8 Å³ per formula unit, formation energy -19.80 eV per formula unit

---

Cs2InSbCl6
Space group Fm-3m (No. 225), 40 atoms in the conventional cell
Cell: a = 11.056 Å
Cs ×8 at 0.7500 0.2500 0.7500
In ×4 at 0.0000 0.0000 0.0000
Sb ×4 at 0.5000 0.0000 0.0000
Cl ×24 at 0.7378 0.0000 0.0000
Volume 337.9 Å³ per formula unit, formation energy -15.32 eV per formula unit